Crystal structures (computed, machine-learned potential, ±1.2 kcal/mol per atom)

PrCuSi
Space group P-6m2 (No. 187), 3 atoms in the conventional cell
Cell: a = 4.126 Å, c = 4.114 Å
Pr ×1 at 0.0000 0.0000 0.5000; neighbours 6 Cu at 3.15 Å, 6 Si at 3.15 Å, 8 Pr at 4.11 Å
Cu ×1 at 0.3333 0.6667 0.0000; neighbours 3 Si at 2.38 Å, 6 Pr at 3.15 Å
Si ×1 at 0.6667 0.3333 0.0000; neighbours 3 Cu at 2.38 Å, 6 Pr at 3.15 Å
Volume 60.6 Å³ per formula unit, formation energy −44 kcal/mol
Same arrangement of atoms: PrCuGe, LaAgSi, YNiAs, EuPtP

Tm4Fe
Space group P-1 (No. 2), 10 atoms in the conventional cell
Cell: a = 5.748 Å, b = 6.576 Å, c = 7.175 Å, α = 103.22 °, β = 101.10 °, γ = 91.37 °
Tm ×2 at 0.1566 0.8364 0.1193; neighbours 3 Fe at 2.82–3.27 Å, 12 Tm at 3.37–4.55 Å
Tm ×2 at 0.2825 0.9016 0.6273; neighbours 2 Fe at 2.83–2.93 Å, 14 Tm at 3.37–4.41 Å
Tm ×2 at 0.2217 0.3796 0.3239; neighbours 1 Fe at 2.73 Å, 13 Tm at 3.28–4.20 Å
Tm ×2 at 0.6900 0.5746 0.2019; neighbours 2 Fe at 2.69–3.00 Å, 12 Tm at 3.21–4.41 Å
Fe ×2 at 0.5827 0.8427 0.9707; neighbours 1 Fe at 2.28 Å, 8 Tm at 2.69–3.27 Å
Volume 129.2 Å³ per formula unit, formation energy 4 kcal/mol

Sr8Mn3N8
Space group C2/m (No. 12), 38 atoms in the conventional cell
Cell: a = 18.713 Å, b = 5.290 Å, c = 7.528 Å, β = 106.43 °
Sr ×4 at 0.0288 0.0000 0.2563; neighbours 5 N at 2.65–2.71 Å
Sr ×4 at 0.3304 0.0000 0.5300; neighbours 5 N at 2.60–2.75 Å
Sr ×4 at 0.3987 0.0000 0.0455; neighbours 5 N at 2.56–3.27 Å
Sr ×4 at 0.1990 0.0000 0.8029; neighbours 5 N at 2.65–2.74 Å
Mn ×2 at 0.5000 0.0000 0.5000; neighbours 2 N at 1.73 Å
Mn ×4 at 0.1864 0.0000 0.2017; neighbours 3 N at 1.75–1.81 Å
N ×4 at 0.1039 0.0000 0.0063; neighbours 1 Mn at 1.81 Å, 5 Sr at 2.65–2.70 Å
N ×4 at 0.1771 0.0000 0.4269; neighbours 1 Mn at 1.75 Å, 5 Sr at 2.67–2.75 Å
N ×4 at 0.2772 0.0000 0.1709; neighbours 1 Mn at 1.78 Å, 5 Sr at 2.60–2.74 Å
N ×4 at 0.4757 0.0000 0.7058; neighbours 1 Mn at 1.73 Å, 5 Sr at 2.56–3.27 Å
Volume 357.4 Å³ per formula unit, formation energy −314 kcal/mol

Tm2Rh3Ga9
Space group Cmcm (No. 63), 56 atoms in the conventional cell
Cell: a = 12.840 Å, b = 7.454 Å, c = 9.397 Å
Tm ×8 at 0.6644 0.8337 0.7500; neighbours 11 Ga at 2.96–3.09 Å, 6 Rh at 3.39–3.42 Å, 3 Tm at 4.22–4.33 Å
Ga ×4 at 0.5000 0.1249 0.7500; neighbours 2 Rh at 2.53 Å, 6 Ga at 2.70–2.73 Å, 2 Tm at 3.03 Å
Ga ×16 at 0.8326 0.6673 0.5787; neighbours 3 Rh at 2.53–2.59 Å, 5 Ga at 2.70–2.90 Å, 3 Tm at 2.96–3.09 Å
Ga ×8 at 0.5000 0.3326 0.0655; neighbours 3 Rh at 2.55–2.61 Å, 5 Ga at 2.76–2.82 Å, 2 Tm at 3.00 Å
Ga ×8 at 0.3945 0.4434 0.7500; neighbours 2 Rh at 2.53 Å, 6 Ga at 2.71–2.76 Å, 2 Tm at 3.01–3.07 Å
Rh ×8 at 0.6716 0.5000 0.5000; neighbours 8 Ga at 2.53–2.61 Å, 4 Tm at 3.39–3.42 Å
Rh ×4 at 0.0000 0.5000 0.5000; neighbours 8 Ga at 2.53–2.59 Å, 4 Tm at 3.39 Å
Volume 224.9 Å³ per formula unit, formation energy −256 kcal/mol

Tl2UMo2O10
Space group Pca2_1 (No. 29), 120 atoms in the conventional cell
Cell: a = 10.868 Å, b = 13.913 Å, c = 13.971 Å
U ×4 at 0.8379 0.7713 0.8700; neighbours 7 O at 1.79–2.41 Å
U ×4 at 0.3450 0.7378 0.0165; neighbours 7 O at 1.80–2.37 Å
Tl ×4 at 0.2505 0.5869 0.7544; neighbours 7 O at 2.75–3.12 Å
Tl ×4 at 0.7225 0.9451 0.0944; neighbours 6 O at 2.72–3.01 Å
Tl ×4 at 0.9866 0.9219 0.3237; neighbours 6 O at 2.81–3.13 Å
Tl ×4 at 0.5363 0.5526 0.5369; neighbours 6 O at 2.64–3.10 Å
Mo ×4 at 0.6647 0.1581 0.7846; neighbours 4 O at 1.74–1.78 Å
Mo ×4 at 0.5597 0.6147 0.8309; neighbours 4 O at 1.73–1.80 Å
Mo ×4 at 0.0521 0.8363 0.0935; neighbours 4 O at 1.73–1.81 Å
Mo ×4 at 0.6517 0.6801 0.1137; neighbours 4 O at 1.73–1.79 Å
O ×4 at 0.7759 0.3471 0.5418; neighbours 1 U at 1.80 Å, 1 Tl at 3.12 Å
O ×4 at 0.9655 0.1754 0.9965; neighbours 1 U at 1.80 Å, 1 Tl at 2.82 Å
O ×4 at 0.9906 0.5632 0.2242; neighbours 1 Mo at 1.74 Å, 2 Tl at 2.64–2.86 Å
O ×4 at 0.2658 0.9506 0.2558; neighbours 1 Mo at 1.74 Å, 2 Tl at 2.72–3.13 Å
O ×4 at 0.9840 0.1346 0.3328; neighbours 1 Mo at 1.78 Å, 1 U at 2.39 Å, 1 Tl at 2.96 Å
O ×4 at 0.5144 0.9471 0.6239; neighbours 1 Mo at 1.75 Å, 3 Tl at 2.81–3.01 Å
O ×4 at 0.7806 0.7197 0.5060; neighbours 1 Mo at 1.76 Å, 1 U at 2.41 Å
O ×4 at 0.1471 0.4703 0.8912; neighbours 1 Mo at 1.73 Å, 2 Tl at 2.75–3.07 Å
O ×4 at 0.1546 0.2229 0.1983; neighbours 1 Mo at 1.79 Å, 1 U at 2.40 Å, 1 Tl at 2.85 Å
O ×4 at 0.7542 0.2214 0.8697; neighbours 1 Mo at 1.77 Å, 1 U at 2.35 Å, 1 Tl at 3.12 Å
O ×4 at 0.0768 0.6361 0.4012; neighbours 1 Mo at 1.80 Å, 1 U at 2.31 Å, 1 Tl at 2.86 Å
O ×4 at 0.2025 0.8617 0.0447; neighbours 1 Mo at 1.81 Å, 1 U at 2.35 Å, 1 Tl at 2.78 Å
O ×4 at 0.7354 0.5830 0.1549; neighbours 1 Mo at 1.73 Å, 2 Tl at 2.75–3.01 Å
O ×4 at 0.9315 0.2267 0.6997; neighbours 1 Mo at 1.73 Å, 1 Tl at 2.84 Å
O ×4 at 0.2693 0.1127 0.8898; neighbours 1 U at 1.80 Å, 2 Tl at 2.97–3.01 Å
O ×4 at 0.5929 0.6559 0.3513; neighbours 1 U at 1.79 Å, 1 Tl at 3.03 Å
O ×4 at 0.0025 0.6407 0.5901; neighbours 1 Mo at 1.79 Å, 1 U at 2.37 Å, 1 Tl at 2.81 Å
O ×4 at 0.5439 0.7737 0.5105; neighbours 1 Mo at 1.79 Å, 1 U at 2.35 Å, 1 Tl at 3.10 Å
O ×4 at 0.3499 0.2781 0.3145; neighbours 1 Mo at 1.80 Å, 1 U at 2.29 Å
O ×4 at 0.8515 0.2303 0.1813; neighbours 1 Mo at 1.77 Å, 1 U at 2.35 Å, 1 Tl at 2.96 Å
Volume 264.1 Å³ per formula unit, formation energy −737 kcal/mol

ZnFe2O4
Space group C2/m (No. 12), 28 atoms in the conventional cell
Cell: a = 14.704 Å, b = 2.887 Å, c = 9.029 Å, β = 124.02 °
Zn ×4 at 0.1814 0.5000 0.1640; neighbours 5 O at 2.03–2.11 Å
Fe ×4 at 0.3999 0.0000 0.2043; neighbours 5 O at 1.86–2.03 Å
Fe ×4 at 0.3497 0.5000 0.5118; neighbours 6 O at 1.91–2.16 Å
O ×4 at 0.6468 0.5000 0.7066; neighbours 3 Fe at 1.95–2.00 Å, 1 Zn at 2.11 Å
O ×4 at 0.5517 0.0000 0.3619; neighbours 3 Fe at 1.86–1.91 Å
O ×4 at 0.3707 0.5000 0.0248; neighbours 2 Zn at 2.03 Å, 2 Fe at 2.03 Å
O ×4 at 0.2212 0.0000 0.3557; neighbours 3 Fe at 1.98–2.16 Å, 2 Zn at 2.07 Å
Volume 79.4 Å³ per formula unit, formation energy −262 kcal/mol